Crystal structures (computed, ±5 kJ/mol per atom)

RbMg6BO7
Space group P1 (No. 1), 15 atoms in the conventional cell
Cell: a = 4.105 Å, b = 6.770 Å, c = 7.067 Å, α = 90.24 °, β = 90.79 °, γ = 96.14 °
Rb ×1 at 0.9020 0.8407 0.0248; neighbours 7 O at 2.64–3.75 Å
Mg ×1 at 0.5181 0.3870 0.9828; neighbours 5 O at 1.99–2.13 Å
Mg ×1 at 0.5566 0.6108 0.4904; neighbours 5 O at 2.04–2.25 Å
Mg ×1 at 0.0201 0.4225 0.7061; neighbours 4 O at 1.96–2.07 Å
Mg ×1 at 0.0336 0.4294 0.2608; neighbours 5 O at 1.98–2.11 Å
Mg ×1 at 0.4000 0.0938 0.7210; neighbours 3 O at 1.95–2.04 Å
Mg ×1 at 0.4753 0.1240 0.2732; neighbours 5 O at 1.98–2.17 Å
B ×1 at 0.9100 0.0526 0.5161; neighbours 2 O at 1.40 Å
O ×1 at 0.9934 0.1277 0.3374; neighbours 1 B at 1.40 Å, 3 Mg at 2.04–2.17 Å, 1 Rb at 2.93 Å
O ×1 at 0.5177 0.3933 0.6995; neighbours 5 Mg at 2.00–2.09 Å
O ×1 at 0.5329 0.4242 0.2619; neighbours 5 Mg at 1.99–2.05 Å, 1 Rb at 3.50 Å
O ×1 at 0.0349 0.4610 0.9809; neighbours 4 Mg at 1.96–2.13 Å, 1 Rb at 2.70 Å
O ×1 at 0.0559 0.6015 0.4887; neighbours 4 Mg at 1.96–2.06 Å, 1 Rb at 3.74 Å
O ×1 at 0.4491 0.0879 0.9955; neighbours 3 Mg at 1.95–2.02 Å, 2 Rb at 2.64–2.66 Å
O ×1 at 0.6004 0.9437 0.5109; neighbours 1 B at 1.40 Å, 3 Mg at 2.03–2.25 Å, 1 Rb at 3.75 Å
Volume 195.2 Å³ per formula unit, formation energy -3610 kJ/mol

PrCo5
Space group P6/mmm (No. 191), 6 atoms in the conventional cell
Cell: a = 5.007 Å, c = 3.949 Å
Pr ×1 at 0.0000 0.0000 0.0000; neighbours 18 Co at 2.89–3.19 Å, 8 Pr at 3.95–5.01 Å
Co ×2 at 0.6667 0.3333 0.0000; neighbours 9 Co at 2.45–2.89 Å, 3 Pr at 2.89 Å
Co ×3 at 0.0000 0.5000 0.5000; neighbours 8 Co at 2.45–2.50 Å, 4 Pr at 3.19 Å
Volume 85.7 Å³ per formula unit, formation energy -33 kJ/mol

Sr3Zn3P2TeO14
Space group P321 (No. 150), 23 atoms in the conventional cell
Cell: a = 8.268 Å, c = 5.165 Å
Sr ×3 at 0.4283 0.4283 0.0000; neighbours 8 O at 2.46–2.91 Å
Zn ×3 at 0.7602 0.7602 0.5000; neighbours 4 O at 1.89–2.01 Å
Te ×1 at 0.0000 0.0000 0.0000; neighbours 6 O at 1.91 Å
P ×2 at 0.3333 0.6667 0.4452; neighbours 4 O at 1.53–1.54 Å
O ×6 at 0.9093 0.7810 0.2106; neighbours 1 Zn at 1.89 Å, 1 Te at 1.91 Å, 1 Sr at 2.46 Å
O ×2 at 0.3333 0.6667 0.7406; neighbours 1 P at 1.53 Å, 3 Sr at 2.80 Å
O ×6 at 0.5155 0.6895 0.3285; neighbours 1 P at 1.54 Å, 1 Zn at 2.01 Å, 2 Sr at 2.55–2.91 Å
Volume 305.8 Å³ per formula unit, formation energy -5695 kJ/mol

V3OF11
Space group P1 (No. 1), 30 atoms in the conventional cell
Cell: a = 5.025 Å, b = 5.376 Å, c = 14.013 Å, α = 81.23 °, β = 89.92 °, γ = 89.00 °
V ×1 at 0.9595 0.9448 0.0081; neighbours 2 O at 1.57–2.38 Å, 4 F at 1.73–1.93 Å
V ×1 at 0.5012 0.8353 0.3337; neighbours 6 F at 1.72–1.93 Å
V ×1 at 0.0050 0.6724 0.6660; neighbours 6 F at 1.72–1.93 Å
V ×1 at 0.4478 0.4614 0.9920; neighbours 2 O at 1.57–2.39 Å, 4 F at 1.73–1.93 Å
V ×1 at 0.0014 0.3350 0.3338; neighbours 6 F at 1.72–1.93 Å
V ×1 at 0.5051 0.1722 0.6662; neighbours 6 F at 1.72–1.93 Å
O ×1 at 0.2104 0.3130 0.9563; neighbours 2 V at 1.57–2.38 Å
O ×1 at 0.8070 0.6951 0.0438; neighbours 2 V at 1.57–2.39 Å
F ×1 at 0.2060 0.9779 0.6371; neighbours 2 V at 1.92 Å
F ×1 at 0.2837 0.7922 0.9681; neighbours 2 V at 1.93 Å
F ×1 at 0.7058 0.8647 0.7002; neighbours 2 V at 1.91 Å
F ×1 at 0.1268 0.0001 0.1110; neighbours 1 V at 1.74 Å
F ×1 at 0.3928 0.8144 0.4509; neighbours 1 V at 1.72 Å
F ×1 at 0.1217 0.6376 0.7828; neighbours 1 V at 1.72 Å
F ×1 at 0.6126 0.8566 0.2166; neighbours 1 V at 1.72 Å
F ×1 at 0.8959 0.7094 0.5485; neighbours 1 V at 1.72 Å
F ×1 at 0.6396 0.5420 0.8893; neighbours 1 V at 1.73 Å
F ×1 at 0.2019 0.6405 0.3042; neighbours 2 V at 1.93 Å
F ×1 at 0.3049 0.4788 0.6320; neighbours 2 V at 1.91 Å
F ×1 at 0.7016 0.5283 0.3678; neighbours 2 V at 1.92 Å
F ×1 at 0.8049 0.3684 0.6956; neighbours 2 V at 1.92 Å
F ×1 at 0.3801 0.4679 0.1130; neighbours 1 V at 1.73 Å
F ×1 at 0.1132 0.2997 0.4511; neighbours 1 V at 1.72 Å
F ×1 at 0.3972 0.1515 0.7836; neighbours 1 V at 1.72 Å
F ×1 at 0.8882 0.3710 0.2168; neighbours 1 V at 1.72 Å
F ×1 at 0.6166 0.1935 0.5494; neighbours 1 V at 1.72 Å
F ×1 at 0.8782 0.0197 0.8870; neighbours 1 V at 1.73 Å
F ×1 at 0.3011 0.1422 0.2998; neighbours 2 V at 1.91 Å
F ×1 at 0.6885 0.1842 0.0326; neighbours 2 V at 1.92 Å
F ×1 at 0.8011 0.0303 0.3629; neighbours 2 V at 1.93 Å
Volume 187.1 Å³ per formula unit, formation energy -4035 kJ/mol